Relaxed crystal structures (computed, ±1.2 kcal/mol per atom)

PrPt2P2
Space group I4/mmm (No. 139), 20 atoms in the conventional cell
Cell: a = 4.238 Å, c = 19.221 Å
Pr ×4 at 0.5000 0.5000 0.8741
P ×4 at 0.5000 0.5000 0.5704
P ×4 at 0.5000 0.0000 0.7500
Pt ×4 at 0.5000 0.5000 0.6928
Pt ×4 at 0.5000 0.0000 0.5000
Volume 86.3 Å³ per formula unit, formation energy -119 kcal/mol

Na6Ca4Nb2P6S3O36
Space group Cc (No. 9), 228 atoms in the conventional cell
Cell: a = 15.504 Å, b = 8.842 Å, c = 22.501 Å, β = 91.04 °
Na ×4 at 0.3236 0.3290 0.2483
Na ×4 at 0.1716 0.8787 0.5907
Na ×4 at 0.4860 0.7991 0.5888
Na ×4 at 0.4940 0.5018 0.4927
Na ×4 at 0.0976 0.5873 0.8201
Na ×4 at 0.3379 0.9830 0.1612
Ca ×4 at 0.0102 0.0034 0.3363
Ca ×4 at 0.4636 0.4731 0.6657
Ca ×4 at 0.1649 0.5028 0.6893
Ca ×4 at 0.3411 0.9998 0.0130
Nb ×4 at 0.1771 0.4833 0.9758
Nb ×4 at 0.3282 0.0182 0.3325
P ×4 at 0.4807 0.1717 0.2482
P ×4 at 0.1661 0.1201 0.2394
P ×4 at 0.3213 0.6391 0.5890
P ×4 at 0.3433 0.6766 0.9181
P ×4 at 0.1857 0.1240 0.9345
P ×4 at 0.4909 0.1294 0.9178
S ×4 at 0.3379 0.6858 0.2538
S ×4 at 0.1636 0.2182 0.5740
S ×4 at 0.0287 0.6628 0.5783
O ×4 at 0.4983 0.2692 0.3012
O ×4 at 0.3921 0.5522 0.2681
O ×4 at 0.0715 0.0758 0.2435
O ×4 at 0.4610 0.7367 0.6918
O ×4 at 0.2069 0.9284 0.6829
O ×4 at 0.3677 0.2567 0.6966
O ×4 at 0.1445 0.3193 0.6232
O ×4 at 0.0899 0.6568 0.6284
O ×4 at 0.2936 0.5790 0.6491
O ×4 at 0.1582 0.6871 0.0183
O ×4 at 0.2527 0.4205 0.0394
O ×4 at 0.0748 0.3820 0.0235
O ×4 at 0.3596 0.7780 0.9697
O ×4 at 0.2030 0.0803 0.9977
O ×4 at 0.4504 0.1562 0.9769
O ×4 at 0.3212 0.2262 0.3608
O ×4 at 0.4336 0.9829 0.3796
O ×4 at 0.2672 0.9275 0.3995
O ×4 at 0.4102 0.4397 0.4063
O ×4 at 0.0119 0.2376 0.3796
O ×4 at 0.1035 0.9332 0.4086
O ×4 at 0.0944 0.1058 0.5696
O ×4 at 0.4996 0.3190 0.5728
O ×4 at 0.4091 0.5758 0.5748
O ×4 at 0.0441 0.4556 0.7400
O ×4 at 0.1795 0.7119 0.7536
O ×4 at 0.2476 0.3580 0.7529
O ×4 at 0.2551 0.5878 0.9279
O ×4 at 0.1888 0.3026 0.9312
O ×4 at 0.0787 0.5406 0.9252
O ×4 at 0.2485 0.8507 0.0797
O ×4 at 0.3213 0.1891 0.0856
O ×4 at 0.4562 0.9422 0.0864
O ×4 at 0.3883 0.0886 0.2619
O ×4 at 0.3517 0.8010 0.3010
O ×4 at 0.2192 0.0345 0.2920
Volume 771.0 Å³ per formula unit, formation energy -3396 kcal/mol

Nd3Rh4Ge13
Space group Pm-3n (No. 223), 40 atoms in the conventional cell
Cell: a = 8.976 Å
Nd ×6 at 0.5000 0.0000 0.2500
Ge ×2 at 0.0000 0.0000 0.0000
Ge ×24 at 0.3062 0.8527 0.0000
Rh ×8 at 0.2500 0.7500 0.2500
Volume 361.6 Å³ per formula unit, formation energy -275 kcal/mol

---

Relaxed crystal structures (±5 kJ/mol per atom)

PrPt2B
Space group P6_222 (No. 180), 12 atoms in the conventional cell
Cell: a = 5.441 Å, c = 7.829 Å
Pr ×3 at 0.0000 0.5000 0.1667; neighbours 4 B at 3.02 Å, 10 Pt at 3.07–3.30 Å, 4 Pr at 3.77 Å
B ×3 at 0.0000 0.5000 0.6667; neighbours 4 Pt at 2.11 Å, 4 Pr at 3.02 Å
Pt ×6 at 0.3001 0.1500 0.1667; neighbours 2 B at 2.11 Å, 5 Pt at 2.83–3.31 Å, 5 Pr at 3.07–3.30 Å
Volume 66.9 Å³ per formula unit, formation energy -350 kJ/mol
Same arrangement of atoms: TmPt2B, LuPt2B

---

TlBa2YCr2O7
Space group P4/mmm (No. 123), 13 atoms in the conventional cell
Cell: a = 3.873 Å, c = 12.868 Å
Ba ×2 at 0.5000 0.5000 0.1983; neighbours 9 O at 2.55–3.15 Å
Y ×1 at 0.5000 0.5000 0.5000; neighbours 8 O at 2.39 Å
Tl ×1 at 0.0000 0.0000 0.0000; neighbours 6 O at 2.74–2.78 Å
Cr ×2 at 0.0000 0.0000 0.3609; neighbours 5 O at 1.86–1.98 Å
O ×2 at 0.0000 0.0000 0.2160; neighbours 1 Cr at 1.86 Å, 4 Ba at 2.75 Å, 1 Tl at 2.78 Å
O ×4 at 0.0000 0.5000 0.3912; neighbours 2 Cr at 1.98 Å, 2 Y at 2.39 Å, 2 Ba at 3.15 Å
O ×1 at 0.5000 0.5000 0.0000; neighbours 2 Ba at 2.55 Å, 4 Tl at 2.74 Å
Volume 193.0 Å³ per formula unit, formation energy -3204 kJ/mol
Same arrangement of atoms: TlSr2YFe2O7